Crystal structures (computed, ±1.2 kcal/mol per atom)

Mg14CuNiO16
Space group Pmmm (No. 47), 32 atoms in the conventional cell
Cell: a = 4.176 Å, b = 8.315 Å, c = 8.444 Å
Mg ×1 at 0.0000 0.0000 0.5000; neighbours 6 O at 2.08–2.13 Å
Mg ×1 at 0.0000 0.5000 0.0000; neighbours 6 O at 2.02–2.09 Å
Mg ×2 at 0.5000 0.2519 0.5000; neighbours 6 O at 2.06–2.11 Å
Mg ×2 at 0.5000 0.2493 0.0000; neighbours 6 O at 2.07–2.11 Å
Mg ×2 at 0.5000 0.5000 0.2483; neighbours 6 O at 2.08–2.13 Å
Mg ×2 at 0.5000 0.0000 0.2490; neighbours 6 O at 2.08–2.12 Å
Mg ×4 at 0.0000 0.2516 0.2481; neighbours 6 O at 2.07–2.13 Å
Cu ×1 at 0.0000 0.5000 0.5000; neighbours 6 O at 2.03–2.20 Å
Ni ×1 at 0.0000 0.0000 0.0000; neighbours 6 O at 2.06–2.14 Å
O ×2 at 0.0000 0.5000 0.2396; neighbours 5 Mg at 2.02–2.09 Å, 1 Cu at 2.20 Å
O ×2 at 0.0000 0.0000 0.2531; neighbours 5 Mg at 2.08 Å, 1 Ni at 2.14 Å
O ×4 at 0.5000 0.2497 0.2504; neighbours 6 Mg at 2.08–2.11 Å
O ×1 at 0.5000 0.5000 0.5000; neighbours 4 Mg at 2.06–2.13 Å, 2 Cu at 2.09 Å
O ×1 at 0.5000 0.0000 0.5000; neighbours 6 Mg at 2.09–2.12 Å
O ×1 at 0.5000 0.5000 0.0000; neighbours 6 Mg at 2.08 Å
O ×1 at 0.5000 0.0000 0.0000; neighbours 4 Mg at 2.07–2.10 Å, 2 Ni at 2.09 Å
O ×2 at 0.0000 0.2557 0.5000; neighbours 1 Cu at 2.03 Å, 5 Mg at 2.09–2.13 Å
O ×2 at 0.0000 0.2482 0.0000; neighbours 1 Ni at 2.06 Å, 5 Mg at 2.09 Å
Volume 293.2 Å³ per formula unit, formation energy -2107 kcal/mol

BC2N
Space group Pmm2 (No. 25), 4 atoms in the conventional cell
Cell: a = 2.524 Å, b = 2.550 Å, c = 3.624 Å
B ×1 at 0.5000 0.5000 0.2522; neighbours 2 N at 1.57 Å, 2 C at 1.58 Å
C ×1 at 0.5000 0.0000 0.5089; neighbours 2 C at 1.52 Å, 2 B at 1.58 Å
C ×1 at 0.0000 0.0000 0.7444; neighbours 2 C at 1.52 Å, 2 N at 1.56 Å
N ×1 at 0.0000 0.5000 0.9945; neighbours 2 C at 1.56 Å, 2 B at 1.57 Å
Volume 23.3 Å³ per formula unit, formation energy -18 kcal/mol